Relaxed crystal structures (calculated, machine-learned potential, ±3 kJ/mol per atom)

TaCo2Te2
Space group Pnma (No. 62), 40 atoms in the conventional cell
Cell: a = 17.697 Å, b = 6.575 Å, c = 6.534 Å
Ta ×4 at 0.7783 0.7500 0.3491
Ta ×4 at 0.2353 0.7500 0.6515
Co ×8 at 0.8188 0.4661 0.0433
Co ×8 at 0.8188 0.4650 0.6538
Te ×4 at 0.1073 0.2500 0.1534
Te ×8 at 0.5934 0.5040 0.8483
Te ×4 at 0.5876 0.7500 0.3498
Volume 95.0 Å³ per formula unit, formation energy -183 kJ/mol

Li2Ni2SnO6
Space group P-1 (No. 2), 33 atoms in the conventional cell
Cell: a = 6.465 Å, b = 6.739 Å, c = 8.446 Å, α = 71.30 °, β = 72.17 °, γ = 83.23 °
Li ×2 at 0.1639 0.5305 0.3101
Li ×2 at 0.8282 0.1434 0.0055
Li ×2 at 0.5287 0.1128 0.3352
Ni ×2 at 0.8318 0.8466 0.8269
Ni ×2 at 0.5084 0.1641 0.8383
Ni ×2 at 0.8429 0.1618 0.5001
Sn ×1 at 0.5000 0.5000 0.5000
Sn ×2 at 0.1771 0.5034 0.8417
O ×2 at 0.8071 0.8220 0.0639
O ×2 at 0.4654 0.8190 0.4336
O ×2 at 0.1488 0.8203 0.7639
O ×2 at 0.8343 0.4661 0.4121
O ×2 at 0.5041 0.4698 0.7473
O ×2 at 0.8072 0.1627 0.7572
O ×2 at 0.1531 0.4968 0.0888
O ×2 at 0.4793 0.1247 0.1034
O ×2 at 0.1489 0.1325 0.4047
Volume 110.6 Å³ per formula unit, formation energy -1690 kJ/mol

NaNi4EuO12
Space group Amm2 (No. 38), 36 atoms in the conventional cell
Cell: a = 7.564 Å, b = 7.009 Å, c = 7.149 Å
Na ×2 at 0.5000 0.0000 0.0157
Eu ×2 at 0.0000 0.0000 0.4723
Ni ×8 at 0.2517 0.2507 0.7476
O ×8 at 0.2623 0.1704 0.4983
O ×4 at 0.1902 0.0000 0.1838
O ×4 at 0.2865 0.0000 0.8166
O ×4 at 0.0000 0.1974 0.7656
O ×4 at 0.5000 0.7853 0.2411
Volume 189.5 Å³ per formula unit, formation energy -1237 kJ/mol